# Relaxed crystal structures (computed, ±3 kJ/mol per atom)

### LiFeOF2
Space group Pc (No. 7), 40 atoms in the conventional cell
Cell: a = 8.591 Å, b = 5.169 Å, c = 12.298 Å, β = 131.11 °
Li ×2 at 0.1724 0.0736 0.0033; neighbours 4 F at 1.82–1.90 Å
Li ×2 at 0.0448 0.1067 0.2159; neighbours 3 F at 1.88–2.18 Å, 2 O at 1.95–2.11 Å
Li ×2 at 0.3614 0.5731 0.0067; neighbours 3 F at 1.82–1.89 Å, 1 O at 1.89 Å
Li ×2 at 0.8505 0.5914 0.1979; neighbours 4 F at 1.91–2.13 Å, 2 O at 2.02–2.23 Å
Fe ×2 at 0.6749 0.0741 0.1905; neighbours 3 O at 1.88–2.14 Å, 3 F at 1.94–2.09 Å
Fe ×2 at 0.5565 0.0502 0.4192; neighbours 4 O at 1.84–2.02 Å, 1 F at 2.15 Å
Fe ×2 at 0.2127 0.6160 0.1976; neighbours 1 O at 1.79 Å, 5 F at 1.90–2.10 Å
Fe ×2 at 0.7645 0.6210 0.4321; neighbours 2 O at 1.86–1.91 Å, 4 F at 2.00–2.07 Å
O ×2 at 0.5827 0.2093 0.5662; neighbours 2 Fe at 1.86–1.88 Å, 2 Li at 1.89–2.02 Å
O ×2 at 0.7365 0.2358 0.0620; neighbours 3 Fe at 1.91–2.14 Å, 2 Li at 2.11–2.23 Å
O ×2 at 0.6627 0.0711 0.8278; neighbours 3 Fe at 1.86–1.96 Å
O ×2 at 0.2942 0.0840 0.7931; neighbours 2 Fe at 1.79–1.84 Å, 1 Li at 1.95 Å
F ×2 at 0.4088 0.2440 0.0749; neighbours 2 Li at 1.82 Å, 1 Fe at 1.94 Å
F ×2 at 0.9638 0.0679 0.8058; neighbours 3 Li at 1.84–2.03 Å, 1 Fe at 2.02 Å
F ×2 at 0.2260 0.7299 0.0570; neighbours 2 Li at 1.83–1.85 Å, 1 Fe at 1.90 Å
F ×2 at 0.0655 0.7122 0.5660; neighbours 2 Li at 1.90–2.18 Å, 2 Fe at 2.00–2.10 Å
F ×2 at 0.9041 0.7010 0.0646; neighbours 2 Fe at 2.05–2.07 Å, 1 Li at 2.05 Å
F ×2 at 0.4887 0.5745 0.8210; neighbours 3 Fe at 2.04–2.15 Å
F ×2 at 0.1489 0.5657 0.8040; neighbours 3 Li at 1.89–2.13 Å, 1 Fe at 1.96 Å
F ×2 at 0.7917 0.5792 0.8054; neighbours 1 Li at 1.91 Å, 2 Fe at 2.01–2.09 Å
Volume 51.4 Å³ per formula unit, formation energy −1190 kJ/mol

---

### CrO2
Space group P1 (No. 1), 36 atoms in the conventional cell
Cell: a = 5.766 Å, b = 5.767 Å, c = 13.827 Å, α = 89.93 °, β = 89.66 °, γ = 60.25 °
Cr ×1 at 0.3431 0.3153 0.8364; neighbours 6 O at 1.80–2.04 Å
Cr ×1 at 0.8135 0.8446 0.8360; neighbours 6 O at 1.80–2.04 Å
Cr ×1 at 0.9926 0.9747 0.5084; neighbours 6 O at 1.72–2.06 Å
Cr ×1 at 0.3419 0.8444 0.8356; neighbours 6 O at 1.80–2.04 Å
Cr ×1 at 0.4898 0.5357 0.5054; neighbours 6 O at 1.72–2.11 Å
Cr ×1 at 0.8283 0.3201 0.3434; neighbours 6 O at 1.77–2.03 Å
Cr ×1 at 0.8345 0.3345 0.7155; neighbours 4 O at 1.76–1.81 Å
Cr ×1 at 0.6663 0.6600 0.1592; neighbours 6 O at 1.94–1.98 Å
Cr ×1 at 0.0465 0.4744 0.5037; neighbours 6 O at 1.72–2.09 Å
Cr ×1 at 0.1498 0.1879 0.1707; neighbours 6 O at 1.78–2.09 Å
Cr ×1 at 0.6571 0.1862 0.1695; neighbours 6 O at 1.78–2.08 Å
Cr ×1 at 0.1595 0.6774 0.0431; neighbours 4 O at 1.73–1.84 Å
O ×1 at 0.6503 0.6964 0.9018; neighbours 2 Cr at 1.80 Å
O ×1 at 0.5010 0.0015 0.7594; neighbours 3 Cr at 1.89 Å
O ×1 at 0.1922 0.1542 0.9016; neighbours 2 Cr at 1.80 Å
O ×1 at 0.6519 0.1552 0.9017; neighbours 2 Cr at 1.80 Å
O ×1 at 0.3408 0.3476 0.5674; neighbours 2 Cr at 1.72–1.89 Å
O ×1 at 0.0013 0.5012 0.7578; neighbours 3 Cr at 1.76–2.03 Å
O ×1 at 0.1767 0.6628 0.4301; neighbours 3 Cr at 1.89 Å
O ×1 at 0.5003 0.5012 0.7576; neighbours 3 Cr at 1.77–2.03 Å
O ×1 at 0.1647 0.6683 0.9104; neighbours 4 Cr at 1.84–2.04 Å
O ×1 at 0.8548 0.8092 0.5678; neighbours 2 Cr at 1.72–1.90 Å
O ×1 at 0.3233 0.8280 0.5704; neighbours 2 Cr at 1.72–1.87 Å
O ×1 at 0.0005 0.0008 0.7576; neighbours 3 Cr at 1.77–2.03 Å
O ×1 at 0.9716 0.0475 0.2475; neighbours 3 Cr at 1.90–1.92 Å
O ×1 at 0.6936 0.1791 0.4247; neighbours 3 Cr at 1.77–2.11 Å
O ×1 at 0.1230 0.1809 0.4264; neighbours 3 Cr at 1.86–2.03 Å
O ×1 at 0.8414 0.3143 0.0922; neighbours 3 Cr at 1.89–1.96 Å
O ×1 at 0.8387 0.3293 0.5843; neighbours 4 Cr at 1.81–2.09 Å
O ×1 at 0.5374 0.4736 0.2453; neighbours 3 Cr at 1.78–2.00 Å
O ×1 at 0.9760 0.4760 0.2456; neighbours 3 Cr at 1.78–2.03 Å
O ×1 at 0.7005 0.6162 0.4229; neighbours 3 Cr at 1.85–2.07 Å
O ×1 at 0.3237 0.8360 0.0891; neighbours 3 Cr at 1.73–2.09 Å
O ×1 at 0.8354 0.8355 0.0890; neighbours 3 Cr at 1.74–2.08 Å
O ×1 at 0.4921 0.0070 0.2212; neighbours 3 Cr at 1.86–1.94 Å
O ×1 at 0.3210 0.3531 0.0908; neighbours 3 Cr at 1.75–2.01 Å
Volume 33.3 Å³ per formula unit, formation energy −528 kJ/mol

---

### CN2S
Space group P2_1/c (No. 14), 16 atoms in the conventional cell
Cell: a = 4.620 Å, b = 5.979 Å, c = 10.382 Å, β = 94.72 °
C ×4 at 0.9273 0.7618 0.9463; neighbours 1 N at 1.16 Å, 1 S at 1.90 Å
S ×4 at 0.2128 0.8079 0.8270; neighbours 1 N at 1.46 Å, 1 C at 1.90 Å
N ×4 at 0.7831 0.1216 0.7640; neighbours 1 S at 1.46 Å
N ×4 at 0.7484 0.7252 0.0161; neighbours 1 C at 1.16 Å
Volume 71.5 Å³ per formula unit, formation energy 426 kJ/mol